Crystal structure (computed, ±3 kJ/mol per atom)

CsTlS2
Space group C2/c (No. 15), 64 atoms in the conventional cell
Cell: a = 11.223 Å, b = 11.222 Å, c = 16.354 Å, β = 99.91 °
Cs ×8 at 0.2851 0.0621 0.3898; neighbours 8 S at 3.49–4.03 Å
Cs ×8 at 0.4640 0.3123 0.1067; neighbours 8 S at 3.44–4.02 Å
Tl ×8 at 0.6030 0.6876 0.1638; neighbours 4 S at 2.51 Å
Tl ×8 at 0.6463 0.9369 0.3359; neighbours 4 S at 2.51 Å
S ×8 at 0.7632 0.8121 0.2500; neighbours 2 Tl at 2.51 Å, 4 Cs at 3.52–3.60 Å
S ×8 at 0.5457 0.8127 0.4322; neighbours 2 Tl at 2.51 Å, 4 Cs at 3.44–4.03 Å
S ×4 at 0.5000 0.0755 0.2500; neighbours 2 Tl at 2.51 Å, 4 Cs at 3.52–3.60 Å
S ×8 at 0.2045 0.0621 0.0679; neighbours 2 Tl at 2.52 Å, 4 Cs at 3.44–4.02 Å
S ×4 at 0.5000 0.5492 0.2500; neighbours 2 Tl at 2.51 Å, 4 Cs at 3.52–3.60 Å
Volume 126.8 Å³ per formula unit, formation energy −319 kJ/mol

* * *

Crystal structures (±1.2 kcal/mol per atom)

### Cs4Zr3S14
Space group C2/c (No. 15), 84 atoms in the conventional cell
Cell: a = 21.816 Å, b = 8.455 Å, c = 13.692 Å, β = 111.76 °
Cs ×8 at 0.2934 0.1810 0.8892
Cs ×8 at 0.4391 0.7379 0.8541
Zr ×8 at 0.3322 0.2498 0.5866
Zr ×4 at 0.0000 0.2628 0.2500
S ×8 at 0.4029 0.3343 0.7941
S ×8 at 0.0847 0.4827 0.3702
S ×8 at 0.4319 0.5777 0.0847
S ×8 at 0.4567 0.8462 0.3918
S ×8 at 0.1687 0.4814 0.8343
S ×8 at 0.2196 0.2821 0.6033
S ×8 at 0.1440 0.9507 0.3930
Volume 586.4 Å³ per formula unit, formation energy -644 kcal/mol

### Cs3Sb
Space group Fm-3m (No. 225), 16 atoms in the conventional cell
Cell: a = 9.025 Å
Cs ×8 at 0.7500 0.2500 0.2500
Cs ×4 at 0.5000 0.0000 0.5000
Sb ×4 at 0.5000 0.5000 0.5000
Volume 183.8 Å³ per formula unit, formation energy -46 kcal/mol

### Cs2Sb
Space group Pnma (No. 62), 24 atoms in the conventional cell
Cell: a = 15.982 Å, b = 6.287 Å, c = 10.995 Å
Cs ×4 at 0.2435 0.2500 0.2612
Cs ×4 at 0.2074 0.7500 0.0940
Cs ×4 at 0.4411 0.7500 0.0857
Cs ×4 at 0.4919 0.2500 0.3279
Sb ×4 at 0.1527 0.2500 0.9100
Sb ×4 at 0.1649 0.7500 0.4372
Volume 138.1 Å³ per formula unit, formation energy -38 kcal/mol

### Cs3SbSe4
Space group Pnma (No. 62), 32 atoms in the conventional cell
Cell: a = 10.133 Å, b = 11.822 Å, c = 10.353 Å
Cs ×8 at 0.0506 0.5415 0.6978
Cs ×4 at 0.6449 0.2500 0.5904
Sb ×4 at 0.7743 0.7500 0.5233
Se ×8 at 0.6543 0.5765 0.4625
Se ×4 at 0.0041 0.2500 0.5794
Se ×4 at 0.8037 0.7500 0.7599
Volume 310.1 Å³ per formula unit, formation energy -199 kcal/mol